Relaxed crystal structures (computed, ±0.03 eV per atom)

K2O
Space group P4_2/nmc (No. 137), 24 atoms in the conventional cell, origin choice 2
Cell: a = 9.225 Å, c = 6.455 Å
K ×8 at 0.5000 0.0000 0.2500; neighbours 4 O at 2.82 Å
K ×4 at 0.2500 0.2500 0.7485; neighbours 4 O at 2.69 Å
K ×4 at 0.7500 0.2500 0.9996; neighbours 2 O at 2.46 Å
O ×8 at 0.2500 0.0170 0.4989; neighbours 7 K at 2.46–2.82 Å
Volume 68.7 Å³ per formula unit, formation energy -3.41 eV per formula unit

---

K2O
Space group P6_3mc (No. 186), 6 atoms in the conventional cell
Cell: a = 4.269 Å, c = 8.054 Å
K ×2 at 0.0000 0.0000 0.8761; neighbours 3 O at 2.66 Å
K ×2 at 0.3333 0.6667 0.6222; neighbours 4 O at 2.68–2.98 Å
O ×2 at 0.3333 0.6667 0.2516; neighbours 7 K at 2.66–2.98 Å
Volume 63.6 Å³ per formula unit, formation energy -3.43 eV per formula unit

---

KO2
Space group P2_1/c (No. 14), 12 atoms in the conventional cell
Cell: a = 4.592 Å, b = 5.923 Å, c = 7.542 Å, β = 102.90 °
K ×4 at 0.7689 0.2851 0.5582; neighbours 10 O at 2.69–3.18 Å
O ×4 at 0.7942 0.7578 0.6385; neighbours 1 O at 1.34 Å, 5 K at 2.69–3.18 Å
O ×4 at 0.3557 0.3927 0.7705; neighbours 1 O at 1.34 Å, 5 K at 2.75–3.08 Å
Volume 50.0 Å³ per formula unit, formation energy -2.81 eV per formula unit